# Relaxed crystal structures (computed, from a machine-learned potential, ±5 kJ/mol per atom)

### MgFe6O6F6
Space group Pm (No. 6), 19 atoms in the conventional cell
Cell: a = 4.907 Å, b = 3.005 Å, c = 14.197 Å, β = 92.32 °
Mg ×1 at 0.4498 0.5000 0.9925; neighbours 1 F at 1.88 Å, 5 O at 2.01–2.10 Å
Fe ×1 at 0.9433 0.5000 0.0199; neighbours 5 O at 2.02–2.12 Å
Fe ×1 at 0.9733 0.5000 0.3491; neighbours 1 O at 1.92 Å, 5 F at 2.05–2.17 Å
Fe ×1 at 0.9991 0.5000 0.6580; neighbours 3 O at 1.88–1.96 Å, 3 F at 2.09–2.11 Å
Fe ×1 at 0.4755 0.0000 0.1710; neighbours 3 O at 1.92–2.06 Å, 3 F at 1.99–2.08 Å
Fe ×1 at 0.5527 0.0000 0.5002; neighbours 3 O at 1.88–1.93 Å, 3 F at 2.09–2.12 Å
Fe ×1 at 0.5843 0.0000 0.8131; neighbours 3 O at 1.88–1.98 Å, 3 F at 2.06–2.18 Å
O ×1 at 0.8298 0.0000 0.6007; neighbours 3 Fe at 1.88–1.93 Å
O ×1 at 0.7120 0.0000 0.9473; neighbours 3 Fe at 1.98–2.12 Å, 2 Mg at 2.10 Å
O ×1 at 0.6564 0.5000 0.1177; neighbours 3 Fe at 1.92–2.02 Å, 1 Mg at 2.01 Å
O ×1 at 0.7617 0.5000 0.7655; neighbours 3 Fe at 1.88–1.96 Å
O ×1 at 0.6911 0.5000 0.4385; neighbours 3 Fe at 1.88–1.92 Å
O ×1 at 0.2186 0.0000 0.0527; neighbours 3 Fe at 2.06 Å, 2 Mg at 2.09 Å
F ×1 at 0.7659 0.0000 0.2735; neighbours 3 Fe at 1.99–2.09 Å
F ×1 at 0.2613 0.5000 0.2371; neighbours 3 Fe at 2.08–2.17 Å
F ×1 at 0.3226 0.5000 0.5663; neighbours 3 Fe at 2.09–2.12 Å
F ×1 at 0.3103 0.5000 0.8670; neighbours 1 Mg at 1.88 Å, 2 Fe at 2.18 Å
F ×1 at 0.2121 0.0000 0.4064; neighbours 3 Fe at 2.05–2.09 Å
F ×1 at 0.2525 0.0000 0.7190; neighbours 3 Fe at 2.06–2.11 Å
Volume 209.1 Å³ per formula unit, formation energy -3908 kJ/mol

---

### Rb3Hf
Space group Cmcm (No. 63), 16 atoms in the conventional cell
Cell: a = 8.575 Å, b = 14.888 Å, c = 7.019 Å
Rb ×8 at 0.2632 0.0872 0.2500; neighbours 8 Rb at 4.06–4.51 Å, 4 Hf at 4.23–4.30 Å
Rb ×4 at 0.5000 0.3246 0.2500; neighbours 8 Rb at 4.08–4.51 Å, 4 Hf at 4.22–4.29 Å
Hf ×4 at 0.5000 0.1672 0.7500; neighbours 12 Rb at 4.22–4.30 Å
Volume 224.0 Å³ per formula unit, formation energy 465 kJ/mol

---

### CsBa2Nb3O10
Space group P4/mmm (No. 123), 16 atoms in the conventional cell
Cell: a = 3.967 Å, c = 15.489 Å
Cs ×1 at 0.5000 0.5000 0.5000; neighbours 8 O at 3.18 Å
Ba ×2 at 0.5000 0.5000 0.8563; neighbours 12 O at 2.73–2.98 Å
Nb ×2 at 0.0000 0.0000 0.2899; neighbours 6 O at 1.75–2.54 Å
Nb ×1 at 0.0000 0.0000 0.0000; neighbours 6 O at 1.95–1.98 Å
O ×2 at 0.0000 0.0000 0.4027; neighbours 1 Nb at 1.75 Å, 4 Cs at 3.18 Å
O ×4 at 0.5000 0.0000 0.2652; neighbours 2 Nb at 2.02 Å, 2 Ba at 2.73 Å
O ×2 at 0.0000 0.0000 0.1260; neighbours 2 Nb at 1.95–2.54 Å, 4 Ba at 2.82 Å
O ×2 at 0.0000 0.5000 0.0000; neighbours 2 Nb at 1.98 Å, 4 Ba at 2.98 Å
Volume 243.7 Å³ per formula unit, formation energy -4733 kJ/mol

---

### MgHg5
Space group P1 (No. 1), 6 atoms in the conventional cell
Cell: a = 5.090 Å, b = 5.102 Å, c = 6.251 Å, α = 113.06 °, β = 91.21 °, γ = 115.26 °
Mg ×1 at 0.2467 0.0803 0.5002; neighbours 10 Hg at 2.87–3.17 Å
Hg ×1 at 0.9288 0.9375 0.0299; neighbours 8 Hg at 2.87–3.30 Å, 1 Mg at 2.98 Å
Hg ×1 at 0.2530 0.5860 0.9996; neighbours 8 Hg at 2.87–3.12 Å, 2 Mg at 3.17 Å
Hg ×1 at 0.5774 0.2350 0.9703; neighbours 9 Hg at 2.87–3.30 Å, 1 Mg at 2.99 Å
Hg ×1 at 0.9149 0.4177 0.5035; neighbours 7 Hg at 2.86–3.30 Å, 3 Mg at 2.88–3.08 Å
Hg ×1 at 0.5792 0.7437 0.4965; neighbours 6 Hg at 2.86–3.29 Å, 3 Mg at 2.87–3.08 Å
Volume 131.6 Å³ per formula unit, formation energy -53 kJ/mol

---

### MgSmAu2
Space group Fm-3m (No. 225), 16 atoms in the conventional cell
Cell: a = 6.932 Å
Sm ×4 at 0.5000 0.5000 0.5000; neighbours 8 Au at 3.00 Å, 6 Mg at 3.47 Å, 12 Sm at 4.90 Å
Mg ×4 at 0.0000 0.0000 0.0000; neighbours 8 Au at 3.00 Å, 6 Sm at 3.47 Å
Au ×8 at 0.7500 0.2500 0.2500; neighbours 4 Mg at 3.00 Å, 4 Sm at 3.00 Å
Volume 83.3 Å³ per formula unit, formation energy -265 kJ/mol

---

### RbP
Space group C2/m (No. 12), 4 atoms in the conventional cell
Cell: a = 8.250 Å, b = 4.783 Å, c = 4.926 Å, β = 123.92 °
Rb ×2 at 0.0000 0.0000 0.0000; neighbours 6 P at 3.43 Å, 12 Rb at 4.77–4.93 Å
P ×2 at 0.5000 0.0000 0.5000; neighbours 6 Rb at 3.43 Å
Volume 80.6 Å³ per formula unit, formation energy 116 kJ/mol

* * *

# Relaxed crystal structures (±0.05 eV/atom)

### K2PtS6
Space group P-1 (No. 2), 9 atoms in the conventional cell
Cell: a = 5.367 Å, b = 6.350 Å, c = 7.634 Å, α = 102.44 °, β = 108.52 °, γ = 94.87 °
K ×2; neighbours 8 S at 3.16–3.97 Å
Pt ×1; neighbours 4 S at 2.31 Å
S ×2; neighbours 1 S at 2.11 Å, 1 Pt at 2.32 Å, 3 K at 3.25–3.36 Å
S ×2; neighbours 2 S at 2.09 Å, 3 K at 3.28–3.97 Å
S ×2; neighbours 1 S at 2.09 Å, 1 Pt at 2.31 Å, 2 K at 3.16–3.22 Å
Volume 237.6 Å³ per formula unit, formation energy -0.547 eV/atom

---

### K6Si2O7
Space group P2_1/c (No. 14), 30 atoms in the conventional cell
Cell: a = 6.399 Å, b = 8.822 Å, c = 10.807 Å, β = 124.84 °
K ×4; neighbours 6 O at 2.61–3.34 Å
K ×4; neighbours 7 O at 2.73–3.39 Å
K ×4; neighbours 7 O at 2.69–3.38 Å
Si ×4; neighbours 4 O at 1.62–1.68 Å
O ×2; neighbours 2 Si at 1.68 Å, 4 K at 2.84–2.91 Å
O ×4; neighbours 1 Si at 1.62 Å, 5 K at 2.63–2.83 Å
O ×4; neighbours 1 Si at 1.63 Å, 7 K at 2.69–3.38 Å
O ×4; neighbours 1 Si at 1.62 Å, 6 K at 2.61–3.39 Å
Volume 250.4 Å³ per formula unit, formation energy -2.470 eV/atom

---

### BaSi2
Space group P4_332 (No. 212), 12 atoms in the conventional cell
Cell: a = 6.686 Å
Ba ×4; neighbours 14 Si at 3.36–3.90 Å, 6 Ba at 4.09 Å
Si ×8; neighbours 3 Si at 2.44 Å, 7 Ba at 3.36–3.90 Å
Volume 74.7 Å³ per formula unit, formation energy -0.421 eV/atom